Relaxed crystal structures (calculated, ±5 kJ/mol per atom)

LaNi12B6
Space group Cmc2_1 (No. 36), 76 atoms in the conventional cell
Cell: a = 9.557 Å, b = 7.386 Å, c = 11.045 Å
La ×4 at 0.5000 0.3332 0.4992; neighbours 8 B at 3.06–3.56 Å, 18 Ni at 3.08–3.36 Å
Ni ×8 at 0.3668 0.4876 0.7446; neighbours 3 B at 2.02–2.11 Å, 8 Ni at 2.45–2.69 Å, 2 La at 3.20–3.36 Å
Ni ×8 at 0.8091 0.5342 0.9321; neighbours 4 B at 2.02–2.11 Å, 7 Ni at 2.47–2.69 Å, 2 La at 3.20–3.35 Å
Ni ×8 at 0.6822 0.6883 0.5625; neighbours 4 B at 2.02–2.12 Å, 7 Ni at 2.50–2.54 Å, 2 La at 3.23–3.29 Å
Ni ×8 at 0.3672 0.1578 0.7250; neighbours 3 B at 2.05–2.14 Å, 9 Ni at 2.45–2.61 Å, 1 La at 3.08 Å
Ni ×8 at 0.6327 0.1727 0.2640; neighbours 4 B at 2.00–2.09 Å, 8 Ni at 2.47–2.60 Å, 1 La at 3.12 Å
Ni ×4 at 0.5000 0.2755 0.9000; neighbours 3 B at 2.00–2.06 Å, 9 Ni at 2.47–2.65 Å, 1 La at 3.09 Å
Ni ×4 at 0.5000 0.9316 0.5839; neighbours 3 B at 2.09–2.17 Å, 9 Ni at 2.48–2.61 Å, 1 La at 3.11 Å
B ×8 at 0.2938 0.6922 0.3783; neighbours 7 Ni at 2.00–2.14 Å, 2 La at 3.28–3.56 Å
B ×8 at 0.2145 0.5380 0.1136; neighbours 7 Ni at 2.02–2.12 Å, 1 La at 3.15 Å
B ×4 at 0.5000 0.0127 0.8389; neighbours 7 Ni at 2.04–2.10 Å, 1 La at 3.11 Å
B ×4 at 0.5000 0.3354 0.1656; neighbours 7 Ni at 2.02–2.17 Å, 1 La at 3.06 Å
Volume 194.9 Å³ per formula unit, formation energy -694 kJ/mol

LaNi3B
Space group Imma (No. 74), 20 atoms in the conventional cell
Cell: a = 4.932 Å, b = 7.164 Å, c = 8.237 Å
La ×4 at 0.5000 0.7500 0.4275; neighbours 2 B at 2.97 Å, 14 Ni at 3.02–3.95 Å, 6 La at 3.78–4.93 Å
Ni ×8 at 0.2500 0.5754 0.7500; neighbours 2 B at 2.02 Å, 5 Ni at 2.46–2.50 Å, 4 La at 3.02–3.18 Å
Ni ×4 at 0.0000 0.5000 0.5000; neighbours 2 B at 2.08 Å, 4 Ni at 2.46 Å, 6 La at 3.11–3.95 Å
B ×4 at 0.0000 0.2500 0.3714; neighbours 6 Ni at 2.02–2.08 Å, 2 La at 2.97 Å
Volume 72.8 Å³ per formula unit, formation energy -193 kJ/mol

La4B14O27
Space group C2/c (No. 15), 180 atoms in the conventional cell
Cell: a = 11.177 Å, b = 6.397 Å, c = 25.361 Å, β = 100.17 °
La ×8 at 0.4029 0.2519 0.0551; neighbours 10 O at 2.34–3.27 Å
La ×8 at 0.3303 0.4190 0.3150; neighbours 10 O at 2.41–2.82 Å
B ×8 at 0.5915 0.7642 0.7944; neighbours 4 O at 1.45–1.50 Å
B ×8 at 0.3943 0.7607 0.0548; neighbours 4 O at 1.43–1.49 Å
B ×8 at 0.6686 0.6412 0.5462; neighbours 3 O at 1.34–1.40 Å
B ×8 at 0.6007 0.4320 0.8507; neighbours 4 O at 1.43–1.48 Å
B ×8 at 0.3782 0.8287 0.4210; neighbours 3 O at 1.33–1.41 Å
B ×8 at 0.2173 0.4247 0.1757; neighbours 4 O at 1.45–1.48 Å
B ×8 at 0.4971 0.9029 0.3132; neighbours 3 O at 1.36 Å
O ×8 at 0.4990 0.1020 0.9258; neighbours 2 B at 1.41–1.49 Å, 1 La at 2.53 Å
O ×8 at 0.6087 0.9875 0.6912; neighbours 2 B at 1.36–1.45 Å, 1 La at 2.70 Å
O ×8 at 0.6912 0.2101 0.6285; neighbours 2 B at 1.38–1.46 Å, 2 La at 2.80–3.27 Å
O ×4 at 0.5000 0.3022 0.2500; neighbours 2 B at 1.45 Å, 2 La at 2.82 Å
O ×8 at 0.3853 0.4066 0.5914; neighbours 2 B at 1.43–1.46 Å, 1 La at 2.39 Å
O ×8 at 0.7090 0.9024 0.4519; neighbours 2 B at 1.39–1.45 Å, 1 La at 2.55 Å
O ×8 at 0.4984 0.3072 0.8218; neighbours 2 B at 1.36–1.48 Å, 1 La at 2.55 Å
O ×8 at 0.7852 0.2126 0.7175; neighbours 2 B at 1.48–1.50 Å, 2 La at 2.58–2.74 Å
O ×8 at 0.4004 0.0087 0.1934; neighbours 2 B at 1.37–1.48 Å, 1 La at 2.61 Å
O ×8 at 0.6177 0.6490 0.5903; neighbours 1 B at 1.34 Å, 2 La at 2.41–2.49 Å
O ×8 at 0.4103 0.3336 0.5026; neighbours 2 B at 1.40–1.49 Å, 2 La at 2.80–2.97 Å
O ×8 at 0.7896 0.8913 0.6695; neighbours 2 B at 1.43–1.45 Å, 1 La at 2.47 Å
O ×8 at 0.4359 0.6540 0.6580; neighbours 2 B at 1.48 Å, 2 La at 2.62–2.64 Å
O ×8 at 0.1736 0.2951 0.0362; neighbours 1 B at 1.33 Å, 2 La at 2.34–2.54 Å
Volume 446.2 Å³ per formula unit, formation energy -13310 kJ/mol

LaBO3
Space group Pnma (No. 62), 20 atoms in the conventional cell
Cell: a = 5.831 Å, b = 5.080 Å, c = 8.233 Å
La ×4 at 0.2563 0.2500 0.9157; neighbours 9 O at 2.44–2.70 Å
B ×4 at 0.4159 0.2500 0.2603; neighbours 3 O at 1.37 Å
O ×4 at 0.0984 0.7500 0.9261; neighbours 1 B at 1.37 Å, 3 La at 2.44–2.70 Å
O ×8 at 0.0887 0.9830 0.6760; neighbours 1 B at 1.37 Å, 3 La at 2.48–2.61 Å
Volume 61.0 Å³ per formula unit, formation energy -1657 kJ/mol

La13B4O26
Space group P2_1 (No. 4), 86 atoms in the conventional cell
Cell: a = 6.903 Å, b = 12.785 Å, c = 14.570 Å, β = 99.53 °
La ×2 at 0.0079 0.5012 0.2537; neighbours 8 O at 2.37–2.68 Å
La ×2 at 0.5083 0.6072 0.3504; neighbours 7 O at 2.40–2.60 Å
La ×2 at 0.4787 0.3895 0.1634; neighbours 7 O at 2.34–2.69 Å
La ×2 at 0.1504 0.6933 0.7189; neighbours 7 O at 2.37–2.64 Å
La ×2 at 0.8554 0.3026 0.7818; neighbours 7 O at 2.36–2.66 Å
La ×2 at 0.6770 0.8853 0.3082; neighbours 8 O at 2.39–2.98 Å
La ×2 at 0.3242 0.1110 0.1928; neighbours 8 O at 2.39–2.98 Å
La ×2 at 0.6209 0.7995 0.5882; neighbours 8 O at 2.40–2.69 Å
La ×2 at 0.3795 0.2036 0.9219; neighbours 8 O at 2.39–2.61 Å
La ×2 at 0.2267 0.9959 0.4153; neighbours 8 O at 2.30–3.12 Å
La ×2 at 0.7727 0.0028 0.0825; neighbours 8 O at 2.30–3.03 Å
La ×2 at 0.0486 0.7127 0.4544; neighbours 8 O at 2.29–3.05 Å
La ×2 at 0.9454 0.2919 0.0514; neighbours 8 O at 2.31–3.25 Å
B ×2 at 0.1362 0.9050 0.5866; neighbours 3 O at 1.37–1.39 Å
B ×2 at 0.8664 0.0948 0.9133; neighbours 3 O at 1.37–1.39 Å
B ×2 at 0.3230 0.5523 0.5419; neighbours 3 O at 1.37–1.39 Å
B ×2 at 0.6717 0.4487 0.9605; neighbours 3 O at 1.38 Å
O ×2 at 0.0112 0.3515 0.3821; neighbours 1 B at 1.37 Å, 4 La at 2.59–3.05 Å
O ×2 at 0.9857 0.6442 0.1216; neighbours 1 B at 1.37 Å, 4 La at 2.60–3.25 Å
O ×2 at 0.1587 0.0122 0.5985; neighbours 1 B at 1.39 Å, 4 La at 2.60–2.97 Å
O ×2 at 0.8412 0.9874 0.9039; neighbours 1 B at 1.39 Å, 4 La at 2.59–2.92 Å
O ×2 at 0.2627 0.8513 0.5394; neighbours 1 B at 1.38 Å, 3 La at 2.50–2.57 Å
O ×2 at 0.7441 0.1522 0.9603; neighbours 1 B at 1.38 Å, 3 La at 2.50–2.60 Å
O ×2 at 0.4142 0.6386 0.5115; neighbours 1 B at 1.38 Å, 4 La at 2.57–3.12 Å
O ×2 at 0.5754 0.3656 0.9933; neighbours 1 B at 1.38 Å, 4 La at 2.59–3.03 Å
O ×2 at 0.5912 0.9559 0.4634; neighbours 1 B at 1.37 Å, 3 La at 2.55–2.69 Å
O ×2 at 0.4085 0.0471 0.0361; neighbours 1 B at 1.38 Å, 3 La at 2.56–2.59 Å
O ×2 at 0.1493 0.5659 0.5771; neighbours 1 B at 1.39 Å, 4 La at 2.61–2.98 Å
O ×2 at 0.8431 0.4313 0.9244; neighbours 1 B at 1.39 Å, 4 La at 2.58–2.98 Å
O ×2 at 0.1636 0.6546 0.3231; neighbours 4 La at 2.31–2.42 Å
O ×2 at 0.8304 0.3531 0.1819; neighbours 4 La at 2.31–2.49 Å
O ×2 at 0.3381 0.4469 0.2986; neighbours 4 La at 2.37–2.49 Å
O ×2 at 0.6415 0.5688 0.2038; neighbours 4 La at 2.50–2.66 Å
O ×2 at 0.7159 0.7403 0.4314; neighbours 4 La at 2.29–2.59 Å
O ×2 at 0.2792 0.2616 0.0735; neighbours 4 La at 2.31–2.58 Å
O ×2 at 0.0222 0.8593 0.3541; neighbours 4 La at 2.33–2.39 Å
O ×2 at 0.9728 0.1412 0.1454; neighbours 4 La at 2.34–2.44 Å
O ×2 at 0.4831 0.7507 0.7306; neighbours 4 La at 2.34–2.50 Å
O ×2 at 0.5110 0.2341 0.7718; neighbours 4 La at 2.40–2.53 Å
O ×2 at 0.1902 0.1546 0.3400; neighbours 4 La at 2.30–2.53 Å
O ×2 at 0.8109 0.8426 0.1578; neighbours 4 La at 2.32–2.57 Å
O ×2 at 0.3368 0.9466 0.2805; neighbours 4 La at 2.31–2.45 Å
O ×2 at 0.6646 0.0450 0.2187; neighbours 4 La at 2.30–2.47 Å
Volume 634.1 Å³ per formula unit, formation energy -14683 kJ/mol

La2B8O15
Space group P2/c (No. 13), 50 atoms in the conventional cell
Cell: a = 9.159 Å, b = 4.198 Å, c = 12.467 Å, β = 116.66 °
La ×4 at 0.6443 0.2644 0.4473; neighbours 13 O at 2.32–3.40 Å
B ×4 at 0.6069 0.2144 0.7042; neighbours 4 O at 1.41–1.55 Å
B ×4 at 0.7837 0.7304 0.7344; neighbours 4 O at 1.43–1.52 Å
B ×4 at 0.0950 0.2172 0.6271; neighbours 4 O at 1.41–1.53 Å
B ×4 at 0.9153 0.7085 0.5868; neighbours 4 O at 1.44–1.50 Å
O ×4 at 0.5278 0.2566 0.5789; neighbours 1 B at 1.41 Å, 3 La at 2.32–2.63 Å
O ×4 at 0.6417 0.8784 0.7365; neighbours 2 B at 1.45 Å, 2 La at 2.66–2.68 Å
O ×4 at 0.7760 0.6191 0.2636; neighbours 3 B at 1.51–1.55 Å, 1 La at 3.38 Å
O ×4 at 0.7874 0.7757 0.6221; neighbours 2 B at 1.43–1.45 Å, 2 La at 2.85–2.92 Å
O ×4 at 0.8399 0.8079 0.4600; neighbours 2 B at 1.46 Å, 2 La at 2.58–2.86 Å
O ×4 at 0.0731 0.8772 0.6612; neighbours 3 B at 1.50–1.53 Å
O ×4 at 0.9440 0.3710 0.5914; neighbours 2 B at 1.41–1.44 Å, 1 La at 2.56 Å
O ×2 at 0.5000 0.3506 0.7500; neighbours 2 B at 1.45 Å, 4 La at 2.74–3.40 Å
Volume 214.2 Å³ per formula unit, formation energy -7319 kJ/mol

La2B4O9
Space group P-1 (No. 2), 30 atoms in the conventional cell
Cell: a = 6.314 Å, b = 6.674 Å, c = 7.691 Å, α = 101.89 °, β = 96.58 °, γ = 102.68 °
La ×2 at 0.1137 0.3212 0.6437; neighbours 9 O at 2.41–2.82 Å
La ×2 at 0.4591 0.9057 0.7188; neighbours 10 O at 2.38–2.71 Å
B ×2 at 0.0065 0.8434 0.8179; neighbours 3 O at 1.37–1.40 Å
B ×2 at 0.2757 0.6646 0.0202; neighbours 4 O at 1.44–1.51 Å
B ×2 at 0.3723 0.6425 0.3423; neighbours 4 O at 1.46–1.56 Å
B ×2 at 0.3372 0.3298 0.0749; neighbours 4 O at 1.42–1.49 Å
O ×2 at 0.0603 0.9406 0.6832; neighbours 1 B at 1.37 Å, 3 La at 2.57–2.70 Å
O ×2 at 0.1458 0.7215 0.8679; neighbours 2 B at 1.40–1.51 Å, 2 La at 2.60–2.82 Å
O ×2 at 0.2303 0.4382 0.9657; neighbours 2 B at 1.42–1.44 Å, 1 La at 2.41 Å
O ×2 at 0.2250 0.5927 0.4687; neighbours 1 B at 1.46 Å, 3 La at 2.44–2.57 Å
O ×2 at 0.2420 0.7328 0.2053; neighbours 2 B at 1.46–1.56 Å, 2 La at 2.63 Å
O ×2 at 0.1824 0.1476 0.1136; neighbours 2 B at 1.37–1.49 Å, 1 La at 2.60 Å
O ×2 at 0.4303 0.1885 0.5663; neighbours 1 B at 1.47 Å, 3 La at 2.38–2.45 Å
O ×2 at 0.4925 0.2244 0.9853; neighbours 2 B at 1.48–1.50 Å, 2 La at 2.58–2.61 Å
O ×2 at 0.5462 0.5335 0.7517; neighbours 2 B at 1.46 Å, 2 La at 2.71–2.73 Å
Volume 152.5 Å³ per formula unit, formation energy -4654 kJ/mol

LaB5O9
Space group P2_1/c (No. 14), 60 atoms in the conventional cell
Cell: a = 6.418 Å, b = 11.662 Å, c = 8.132 Å, β = 105.12 °
La ×4 at 0.7514 0.6740 0.6438; neighbours 10 O at 2.43–3.04 Å
B ×4 at 0.7737 0.2476 0.8290; neighbours 3 O at 1.36 Å
B ×4 at 0.1884 0.6296 0.4092; neighbours 4 O at 1.44–1.48 Å
B ×4 at 0.5175 0.4013 0.7253; neighbours 4 O at 1.44–1.48 Å
B ×4 at 0.7112 0.9472 0.4563; neighbours 3 O at 1.35–1.38 Å
B ×4 at 0.1460 0.4657 0.7441; neighbours 3 O at 1.37 Å
O ×4 at 0.9318 0.4752 0.6616; neighbours 2 B at 1.37–1.48 Å, 1 La at 2.58 Å
O ×4 at 0.2378 0.1652 0.5445; neighbours 1 B at 1.35 Å, 2 La at 2.43–2.52 Å
O ×4 at 0.2216 0.9839 0.4016; neighbours 2 B at 1.38 Å
O ×4 at 0.5863 0.2000 0.3362; neighbours 2 B at 1.36–1.48 Å, 1 La at 2.66 Å
O ×4 at 0.8634 0.3410 0.4324; neighbours 2 B at 1.36–1.45 Å, 1 La at 2.71 Å
O ×4 at 0.8892 0.2224 0.2162; neighbours 2 B at 1.37–1.48 Å, 1 La at 2.59 Å
O ×4 at 0.2780 0.3994 0.6748; neighbours 2 B at 1.37–1.48 Å, 2 La at 2.69–3.04 Å
O ×4 at 0.5989 0.5094 0.8019; neighbours 2 B at 1.37–1.44 Å, 1 La at 2.64 Å
O ×4 at 0.5833 0.3871 0.5682; neighbours 2 B at 1.44 Å, 1 La at 2.48 Å
Volume 146.9 Å³ per formula unit, formation energy -4319 kJ/mol